## Crystal structures (calculated, from a machine-learned potential, ±3 kJ/mol per atom)

Li4VO3F2
Space group P1 (No. 1), 20 atoms in the conventional cell
Cell: a = 5.047 Å, b = 5.048 Å, c = 7.479 Å, α = 108.09 °, β = 104.50 °, γ = 99.33 °
Li ×1 at 0.5040 0.9102 0.3041; neighbours 4 O at 1.97–2.16 Å, 2 F at 2.02–2.16 Å
Li ×1 at 0.5355 0.4901 0.4902; neighbours 2 F at 1.93–1.98 Å, 3 O at 1.97–2.13 Å
Li ×1 at 0.0122 0.5037 0.9905; neighbours 3 O at 1.95–2.06 Å, 3 F at 1.98–2.22 Å
Li ×1 at 0.5096 0.2752 0.0870; neighbours 4 O at 1.97–2.10 Å, 2 F at 2.20–2.27 Å
Li ×1 at 0.9986 0.2962 0.5987; neighbours 4 O at 1.98–2.15 Å, 2 F at 2.12 Å
Li ×1 at 0.9909 0.6886 0.4064; neighbours 3 F at 1.95–2.06 Å, 3 O at 2.00–2.17 Å
Li ×1 at 0.4705 0.6759 0.8959; neighbours 3 F at 1.94–2.08 Å, 3 O at 1.99–2.30 Å
Li ×1 at 0.4969 0.1108 0.7023; neighbours 4 O at 2.03–2.13 Å, 2 F at 2.03–2.07 Å
V ×1 at 0.9994 0.9482 0.8074; neighbours 4 O at 1.76–1.89 Å, 2 F at 2.11–2.25 Å
V ×1 at 0.0016 0.1094 0.2191; neighbours 4 O at 1.72–2.09 Å, 2 F at 2.01 Å
O ×1 at 0.2109 0.8955 0.0340; neighbours 2 V at 1.88–2.09 Å, 4 Li at 1.95–2.16 Å
O ×1 at 0.7656 0.8885 0.5716; neighbours 1 V at 1.76 Å, 5 Li at 1.97–2.15 Å
O ×1 at 0.7669 0.2855 0.3362; neighbours 1 V at 1.83 Å, 5 Li at 1.97–2.04 Å
O ×1 at 0.2412 0.2859 0.8476; neighbours 1 V at 1.82 Å, 5 Li at 1.98–2.03 Å
O ×1 at 0.2398 0.0927 0.4227; neighbours 1 V at 1.72 Å, 5 Li at 1.97–2.17 Å
O ×1 at 0.7812 0.1081 0.9623; neighbours 2 V at 1.89–1.96 Å, 4 Li at 2.00–2.30 Å
F ×1 at 0.7396 0.5050 0.7496; neighbours 5 Li at 1.93–2.13 Å, 1 V at 2.25 Å
F ×1 at 0.7488 0.7198 0.1560; neighbours 1 V at 2.01 Å, 5 Li at 2.02–2.22 Å
F ×1 at 0.2427 0.7152 0.6595; neighbours 4 Li at 1.94–2.12 Å, 1 V at 2.11 Å
F ×1 at 0.2442 0.4954 0.2591; neighbours 5 Li at 1.98–2.27 Å, 1 V at 2.02 Å
Volume 84.7 Å³ per formula unit, formation energy -2600 kJ/mol

---

Li3V2O4F2
Space group P2 (No. 3), 44 atoms in the conventional cell
Cell: a = 5.055 Å, b = 5.842 Å, c = 14.598 Å, β = 96.98 °
Li ×1 at 0.0000 0.0312 0.0000; neighbours 6 F at 1.97–2.22 Å
Li ×2 at 0.6067 0.9971 0.8761; neighbours 3 F at 1.78–1.82 Å, 1 O at 2.05 Å
Li ×1 at 0.0000 0.2409 0.5000; neighbours 6 O at 2.10–2.23 Å
Li ×1 at 0.5000 0.2564 0.0000; neighbours 6 F at 1.91–2.05 Å
Li ×1 at 0.0000 0.4787 0.0000; neighbours 6 F at 1.98–2.19 Å
Li ×1 at 0.5000 0.5076 0.5000; neighbours 6 O at 2.05–2.18 Å
Li ×2 at 0.6066 0.5066 0.8737; neighbours 3 F at 1.79–1.83 Å, 1 O at 2.02 Å
Li ×1 at 0.0000 0.7508 0.5000; neighbours 6 O at 2.09–2.15 Å
Li ×2 at 0.1430 0.7539 0.8744; neighbours 3 F at 1.77 Å, 1 O at 2.03 Å
V ×2 at 0.1169 0.9912 0.3360; neighbours 6 O at 1.96–2.04 Å, 1 V at 2.80 Å
V ×2 at 0.6073 0.2500 0.3388; neighbours 6 O at 1.96–2.03 Å, 1 V at 2.87 Å
V ×2 at 0.0950 0.4894 0.3239; neighbours 6 O at 1.75–2.05 Å, 1 V at 2.87 Å
V ×2 at 0.5981 0.7549 0.3333; neighbours 6 O at 1.82–2.02 Å, 1 V at 2.80 Å
O ×2 at 0.4302 0.9858 0.2653; neighbours 3 V at 1.82–2.03 Å, 1 Li at 2.05 Å
O ×2 at 0.1895 0.9988 0.5917; neighbours 3 V at 1.98–2.02 Å, 2 Li at 2.10–2.12 Å
O ×2 at 0.9239 0.2587 0.2678; neighbours 3 V at 1.75–2.04 Å
O ×2 at 0.7038 0.2538 0.5932; neighbours 3 V at 1.96–2.02 Å, 2 Li at 2.14–2.18 Å
O ×2 at 0.4191 0.5019 0.2656; neighbours 3 V at 1.94–1.99 Å, 1 Li at 2.02 Å
O ×2 at 0.1984 0.5135 0.5911; neighbours 3 V at 2.00–2.05 Å, 3 Li at 2.09–2.23 Å
O ×2 at 0.9140 0.7489 0.2658; neighbours 3 V at 1.91–1.98 Å, 1 Li at 2.03 Å
O ×2 at 0.7038 0.7257 0.5935; neighbours 3 V at 1.97–2.02 Å, 2 Li at 2.05–2.15 Å
F ×2 at 0.7046 0.0086 0.0786; neighbours 4 Li at 1.77–2.05 Å
F ×2 at 0.2197 0.2529 0.0770; neighbours 5 Li at 1.82–1.98 Å
F ×2 at 0.7032 0.4987 0.0792; neighbours 4 Li at 1.78–2.03 Å
F ×2 at 0.1824 0.7518 0.0891; neighbours 5 Li at 1.79–2.22 Å
Volume 107.0 Å³ per formula unit, formation energy -2857 kJ/mol

---

LiV2OF5
Space group P1 (No. 1), 27 atoms in the conventional cell
Cell: a = 4.474 Å, b = 8.489 Å, c = 8.515 Å, α = 60.13 °, β = 89.96 °, γ = 89.53 °
Li ×1 at 0.4834 0.3357 0.3314; neighbours 5 F at 1.96–2.03 Å, 1 O at 2.04 Å
Li ×1 at 0.9962 0.9990 0.0005; neighbours 4 F at 1.97–1.99 Å, 2 O at 2.09 Å
Li ×1 at 0.5089 0.6686 0.6672; neighbours 6 F at 1.93–2.00 Å
V ×1 at 0.0166 0.6393 0.0072; neighbours 1 O at 1.80 Å, 5 F at 1.96–2.07 Å
V ×1 at 0.4857 0.3270 0.0040; neighbours 1 O at 1.81 Å, 5 F at 1.98–2.03 Å
V ×1 at 0.9843 0.9919 0.3429; neighbours 1 O at 1.81 Å, 5 F at 1.99–2.04 Å
V ×1 at 0.5189 0.6926 0.3158; neighbours 1 O at 1.80 Å, 5 F at 1.96–2.05 Å
V ×1 at 0.4850 0.0066 0.6866; neighbours 1 O at 1.80 Å, 5 F at 1.97–2.03 Å
V ×1 at 0.0142 0.3339 0.6591; neighbours 1 O at 1.81 Å, 5 F at 1.99–2.03 Å
O ×1 at 0.2548 0.4415 0.0922; neighbours 2 V at 1.80 Å, 1 Li at 2.04 Å
O ×1 at 0.7653 0.8832 0.2453; neighbours 2 V at 1.80 Å, 1 Li at 2.09 Å
O ×1 at 0.2362 0.1274 0.7577; neighbours 2 V at 1.80 Å, 1 Li at 2.09 Å
F ×1 at 0.2432 0.7721 0.1112; neighbours 2 V at 1.96–2.02 Å, 1 Li at 1.99 Å
F ×1 at 0.7397 0.5614 0.2099; neighbours 2 V at 1.96–2.00 Å, 1 Li at 2.03 Å
F ×1 at 0.2610 0.4640 0.4335; neighbours 1 Li at 1.96 Å, 2 V at 2.01–2.05 Å
F ×1 at 0.7352 0.2170 0.2262; neighbours 2 V at 1.98 Å, 1 Li at 1.99 Å
F ×1 at 0.2363 0.1044 0.1190; neighbours 1 Li at 1.97 Å, 2 V at 1.99 Å
F ×1 at 0.7335 0.2307 0.5528; neighbours 1 Li at 1.98 Å, 2 V at 1.99 Å
F ×1 at 0.2588 0.1018 0.4540; neighbours 2 V at 2.00–2.04 Å, 1 Li at 2.00 Å
F ×1 at 0.2668 0.7822 0.4498; neighbours 1 Li at 1.93 Å, 2 V at 1.99–2.00 Å
F ×1 at 0.7384 0.8960 0.5670; neighbours 1 Li at 1.97 Å, 2 V at 1.99–2.03 Å
F ×1 at 0.7409 0.5552 0.5474; neighbours 2 V at 1.98–2.03 Å, 1 Li at 2.00 Å
F ×1 at 0.2566 0.7752 0.7861; neighbours 2 V at 1.97–2.00 Å, 1 Li at 2.00 Å
F ×1 at 0.7661 0.8777 0.8908; neighbours 2 V at 1.97–2.07 Å, 1 Li at 1.99 Å
F ×1 at 0.2658 0.4440 0.7708; neighbours 2 V at 1.98 Å, 1 Li at 1.99 Å
F ×1 at 0.7463 0.5443 0.8863; neighbours 1 Li at 1.94 Å, 2 V at 1.99 Å
F ×1 at 0.7619 0.2274 0.8849; neighbours 1 Li at 1.97 Å, 2 V at 2.02 Å
Volume 93.5 Å³ per formula unit, formation energy -2643 kJ/mol

---

Li3V2O4F2
Space group P1 (No. 1), 44 atoms in the conventional cell
Cell: a = 5.075 Å, b = 5.871 Å, c = 14.812 Å, α = 82.72 °, β = 87.67 °, γ = 89.30 °
Li ×1 at 0.8665 0.9783 0.8495; neighbours 5 F at 1.81–2.08 Å
Li ×1 at 0.5724 0.0513 0.3354; neighbours 6 O at 2.04–2.19 Å
Li ×1 at 0.5153 0.9398 0.7078; neighbours 3 F at 1.79–1.83 Å, 1 O at 2.06 Å
Li ×1 at 0.0781 0.7922 0.3371; neighbours 6 O at 2.08–2.21 Å
Li ×1 at 0.0398 0.6536 0.7793; neighbours 4 F at 1.79–1.87 Å
Li ×1 at 0.6030 0.6477 0.8872; neighbours 4 F at 1.76–1.99 Å
Li ×1 at 0.1094 0.4331 0.9658; neighbours 3 F at 1.78–1.83 Å, 1 O at 2.05 Å
Li ×1 at 0.5499 0.4478 0.7069; neighbours 3 F at 1.78 Å, 1 O at 2.04 Å
Li ×1 at 0.3079 0.1720 0.8535; neighbours 5 F at 1.85–2.20 Å
Li ×1 at 0.0638 0.2940 0.3349; neighbours 6 O at 2.06–2.24 Å
Li ×1 at 0.6511 0.1462 0.9736; neighbours 3 F at 1.81–1.82 Å, 1 O at 1.97 Å
Li ×1 at 0.0321 0.2054 0.6966; neighbours 3 F at 1.78–1.80 Å, 1 O at 1.94 Å
V ×1 at 0.8997 0.9795 0.5101; neighbours 6 O at 1.74–2.09 Å, 1 V at 2.83 Å
V ×1 at 0.2470 0.0860 0.1635; neighbours 6 O at 1.75–2.04 Å
V ×1 at 0.3941 0.7549 0.4982; neighbours 6 O at 1.96–2.06 Å, 2 V at 2.83–2.86 Å
V ×1 at 0.7547 0.8422 0.1798; neighbours 6 O at 1.96–2.04 Å
V ×1 at 0.8717 0.4925 0.4972; neighbours 6 O at 1.85–2.07 Å, 2 V at 2.81–2.86 Å
V ×1 at 0.2610 0.5841 0.1757; neighbours 6 O at 1.96–2.04 Å, 1 V at 2.80 Å
V ×1 at 0.3946 0.2538 0.4978; neighbours 6 O at 1.97–2.05 Å, 1 V at 2.81 Å
V ×1 at 0.7446 0.3518 0.1698; neighbours 6 O at 1.76–2.06 Å, 1 V at 2.80 Å
O ×1 at 0.5479 0.9803 0.5677; neighbours 3 V at 1.95–1.97 Å, 1 Li at 2.06 Å
O ×1 at 0.6005 0.1153 0.1069; neighbours 3 V at 1.93–1.99 Å, 1 Li at 1.97 Å
O ×1 at 0.9171 0.0850 0.2472; neighbours 3 V at 2.03 Å, 3 Li at 2.06–2.21 Å
O ×1 at 0.2256 0.0211 0.4261; neighbours 3 V at 1.98–2.05 Å, 3 Li at 2.14–2.17 Å
O ×1 at 0.0357 0.7325 0.5690; neighbours 3 V at 1.74–2.07 Å
O ×1 at 0.1031 0.8750 0.1080; neighbours 3 V at 1.75–2.04 Å
O ×1 at 0.4105 0.8253 0.2452; neighbours 3 V at 1.96–2.02 Å, 2 Li at 2.12–2.19 Å
O ×1 at 0.7424 0.7809 0.4271; neighbours 3 V at 1.99–2.02 Å, 2 Li at 2.12–2.15 Å
O ×1 at 0.5628 0.4856 0.5679; neighbours 3 V at 1.85–2.03 Å, 1 Li at 2.04 Å
O ×1 at 0.6106 0.6003 0.1086; neighbours 3 V at 1.76–2.03 Å
O ×1 at 0.9254 0.5694 0.2468; neighbours 3 V at 1.96–2.06 Å, 2 Li at 2.08–2.16 Å
O ×1 at 0.2117 0.5261 0.4305; neighbours 3 V at 1.95–2.03 Å, 2 Li at 2.08–2.24 Å
O ×1 at 0.0455 0.2293 0.5649; neighbours 3 V at 1.93–1.99 Å, 1 Li at 1.94 Å
O ×1 at 0.0940 0.3646 0.1054; neighbours 3 V at 1.92–1.98 Å, 1 Li at 2.05 Å
O ×1 at 0.4102 0.2965 0.2443; neighbours 3 V at 1.99–2.03 Å, 2 Li at 2.04–2.17 Å
O ×1 at 0.7393 0.2599 0.4284; neighbours 3 V at 1.94–2.09 Å, 2 Li at 2.10–2.16 Å
F ×1 at 0.1771 0.9497 0.7553; neighbours 5 Li at 1.80–2.20 Å
F ×1 at 0.5266 0.9404 0.9051; neighbours 4 Li at 1.81–1.88 Å
F ×1 at 0.6834 0.6837 0.7538; neighbours 4 Li at 1.78–1.99 Å
F ×1 at 0.9602 0.6731 0.9004; neighbours 4 Li at 1.78–1.92 Å
F ×1 at 0.2164 0.4094 0.7474; neighbours 4 Li at 1.78–2.03 Å
F ×1 at 0.4474 0.3862 0.9287; neighbours 4 Li at 1.76–1.94 Å
F ×1 at 0.7006 0.1743 0.7411; neighbours 4 Li at 1.78–2.06 Å
F ×1 at 0.9822 0.1803 0.9212; neighbours 4 Li at 1.81–1.90 Å
Volume 109.3 Å³ per formula unit, formation energy -2869 kJ/mol

---

LiV4OF11
Space group P1 (No. 1), 34 atoms in the conventional cell
Cell: a = 5.048 Å, b = 5.395 Å, c = 16.746 Å, α = 83.69 °, β = 81.36 °, γ = 62.12 °
Li ×1 at 0.6230 0.4318 0.3262; neighbours 1 O at 1.93 Å, 5 F at 1.94–2.20 Å
Li ×1 at 0.3734 0.5461 0.6833; neighbours 4 F at 1.90–2.31 Å, 1 O at 1.91 Å
V ×1 at 0.6319 0.6286 0.1213; neighbours 6 F at 1.89–2.01 Å
V ×1 at 0.7201 0.7442 0.7573; neighbours 1 O at 1.80 Å, 5 F at 1.90–2.06 Å
V ×1 at 0.1075 0.1363 0.6249; neighbours 6 F at 1.90–1.99 Å
V ×1 at 0.0093 0.0060 0.9973; neighbours 6 F at 1.88–1.98 Å
V ×1 at 0.2599 0.2446 0.2468; neighbours 6 F at 1.90–1.99 Å
V ×1 at 0.9052 0.8535 0.3788; neighbours 1 O at 1.81 Å, 5 F at 1.91–2.06 Å
V ×1 at 0.4788 0.5155 0.4946; neighbours 1 O at 1.82 Å, 5 F at 1.96–2.04 Å
V ×1 at 0.3810 0.3876 0.8716; neighbours 1 O at 1.83 Å, 5 F at 1.94–2.00 Å
O ×1 at 0.5263 0.5336 0.7821; neighbours 2 V at 1.80–1.83 Å, 1 Li at 1.91 Å
O ×1 at 0.2893 0.6519 0.4035; neighbours 2 V at 1.81 Å, 1 Li at 1.93 Å
F ×1 at 0.2313 0.8457 0.0919; neighbours 2 V at 1.91–1.96 Å
F ×1 at 0.1791 0.8211 0.5653; neighbours 2 V at 1.93–1.99 Å
F ×1 at 0.7027 0.3131 0.0655; neighbours 2 V at 1.89–1.98 Å
F ×1 at 0.5614 0.9362 0.1873; neighbours 2 V at 1.90–1.96 Å
F ×1 at 0.6863 0.3638 0.5975; neighbours 1 Li at 1.92 Å, 2 V at 1.99–2.04 Å
F ×1 at 0.7909 0.7907 0.0319; neighbours 2 V at 1.91–1.94 Å
F ×1 at 0.0168 0.0473 0.2823; neighbours 2 V at 1.96–1.98 Å, 1 Li at 2.20 Å
F ×1 at 0.5106 0.9028 0.6587; neighbours 2 V at 1.96–1.99 Å, 1 Li at 2.31 Å
F ×1 at 0.7119 0.7261 0.4684; neighbours 2 V at 1.91–1.96 Å
F ×1 at 0.0323 0.4176 0.1575; neighbours 2 V at 1.91–1.95 Å
F ×1 at 0.9406 0.5449 0.3116; neighbours 1 Li at 1.94 Å, 2 V at 1.95–2.04 Å
F ×1 at 0.0625 0.4379 0.6875; neighbours 1 Li at 1.90 Å, 2 V at 1.94–2.06 Å
F ×1 at 0.9637 0.6091 0.8441; neighbours 2 V at 1.90–1.97 Å
F ×1 at 0.2645 0.2925 0.5346; neighbours 2 V at 1.90–1.97 Å
F ×1 at 0.4920 0.1007 0.3376; neighbours 2 V at 1.93–2.06 Å, 1 Li at 2.16 Å
F ×1 at 0.9680 0.9523 0.7129; neighbours 2 V at 1.92–2.06 Å, 1 Li at 2.23 Å
F ×1 at 0.2209 0.2215 0.9674; neighbours 2 V at 1.90–2.00 Å
F ×1 at 0.4781 0.4740 0.2215; neighbours 1 Li at 1.95 Å, 2 V at 1.99–2.01 Å
F ×1 at 0.4225 0.0772 0.8136; neighbours 2 V at 1.94 Å
F ×1 at 0.3162 0.6837 0.9398; neighbours 2 V at 1.94 Å
F ×1 at 0.8047 0.2013 0.4331; neighbours 2 V at 1.98 Å, 1 Li at 2.13 Å
F ×1 at 0.7862 0.1580 0.9080; neighbours 2 V at 1.88–1.98 Å
Volume 199.1 Å³ per formula unit, formation energy -5053 kJ/mol

---

Li2VO2F
Space group Cmmm (No. 65), 24 atoms in the conventional cell
Cell: a = 4.031 Å, b = 12.691 Å, c = 3.904 Å
Li ×2 at 0.0000 0.0000 0.0000; neighbours 4 F at 1.95–2.02 Å, 2 O at 2.04 Å
Li ×2 at 0.5000 0.0000 0.5000; neighbours 4 F at 1.95–2.02 Å, 2 O at 2.15 Å
Li ×4 at 0.5000 0.8384 0.0000; neighbours 5 O at 1.95–2.26 Å, 1 F at 2.05 Å
V ×4 at 0.5000 0.3297 0.5000; neighbours 5 O at 1.96–2.03 Å, 1 F at 2.16 Å, 2 V at 2.86 Å
O ×4 at 0.0000 0.8395 0.0000; neighbours 2 V at 1.96 Å, 4 Li at 2.02–2.26 Å
O ×4 at 0.0000 0.3303 0.5000; neighbours 3 Li at 1.95–2.15 Å, 3 V at 2.02–2.03 Å
F ×2 at 0.5000 0.0000 0.0000; neighbours 6 Li at 1.95–2.05 Å
F ×2 at 0.0000 0.0000 0.5000; neighbours 4 Li at 1.95–2.02 Å, 2 V at 2.16 Å
Volume 49.9 Å³ per formula unit, formation energy -1541 kJ/mol

---

Li4V3OF11
Space group P-1 (No. 2), 38 atoms in the conventional cell
Cell: a = 5.080 Å, b = 5.361 Å, c = 15.810 Å, α = 80.68 °, β = 89.61 °, γ = 88.58 °
Li ×2 at 0.1764 0.8048 0.8409; neighbours 4 F at 1.85–1.99 Å
Li ×2 at 0.4905 0.7355 0.4409; neighbours 4 F at 1.87–2.29 Å, 1 O at 1.96 Å
Li ×2 at 0.9901 0.7688 0.5617; neighbours 5 F at 1.86–2.19 Å, 1 O at 2.37 Å
Li ×2 at 0.7731 0.3098 0.8185; neighbours 4 F at 1.81–2.04 Å
V ×2 at 0.9749 0.8527 0.3382; neighbours 1 O at 1.85 Å, 5 F at 1.89–2.04 Å
V ×1 at 0.5000 0.0000 0.0000; neighbours 6 F at 1.87–2.00 Å
V ×2 at 0.4942 0.6795 0.6632; neighbours 1 O at 1.86 Å, 5 F at 1.86–2.05 Å
V ×1 at 0.0000 0.5000 0.0000; neighbours 6 F at 1.90–1.99 Å
O ×2 at 0.6814 0.0158 0.3750; neighbours 2 V at 1.85 Å, 2 Li at 1.96–2.37 Å
F ×2 at 0.6850 0.6795 0.0215; neighbours 2 V at 1.90–1.92 Å
F ×2 at 0.8386 0.8234 0.6852; neighbours 2 V at 1.98 Å, 1 Li at 2.15 Å
F ×2 at 0.1918 0.8193 0.9628; neighbours 1 Li at 1.94 Å, 2 V at 1.99 Å
F ×2 at 0.6423 0.6494 0.5494; neighbours 3 Li at 1.87–2.17 Å, 1 V at 1.97 Å
F ×2 at 0.6131 0.0528 0.8858; neighbours 1 Li at 1.81 Å, 1 V at 1.87 Å
F ×2 at 0.9132 0.8742 0.2194; neighbours 2 Li at 1.87–1.99 Å, 1 V at 1.89 Å
F ×2 at 0.1374 0.8339 0.4523; neighbours 3 Li at 1.86–2.19 Å, 1 V at 1.98 Å
F ×2 at 0.6940 0.3389 0.6907; neighbours 2 V at 2.04–2.05 Å, 1 Li at 2.04 Å
F ×2 at 0.9214 0.5346 0.8816; neighbours 2 Li at 1.86–1.99 Å, 1 V at 1.90 Å
F ×2 at 0.5986 0.3729 0.2215; neighbours 1 Li at 1.85 Å, 1 V at 1.86 Å
F ×2 at 0.8058 0.5160 0.3771; neighbours 2 Li at 1.95–2.29 Å, 2 V at 2.02 Å
Volume 212.3 Å³ per formula unit, formation energy -5678 kJ/mol

---

LiV2OF5
Space group P1 (No. 1), 27 atoms in the conventional cell
Cell: a = 5.083 Å, b = 5.383 Å, c = 12.494 Å, α = 86.51 °, β = 88.80 °, γ = 62.24 °
Li ×1 at 0.4030 0.2266 0.8944; neighbours 5 F at 1.88–2.35 Å, 1 O at 1.97 Å
Li ×1 at 0.4028 0.2065 0.4138; neighbours 4 F at 1.92–2.13 Å, 1 O at 1.92 Å
Li ×1 at 0.7061 0.5711 0.0729; neighbours 3 F at 1.89–2.20 Å, 2 O at 1.94–2.32 Å
V ×1 at 0.3558 0.3175 0.6580; neighbours 1 O at 1.81 Å, 5 F at 1.92–2.06 Å
V ×1 at 0.9849 0.0064 0.5056; neighbours 1 O at 1.81 Å, 5 F at 1.90–2.03 Å
V ×1 at 0.3022 0.3552 0.1713; neighbours 1 O at 1.81 Å, 5 F at 1.91–2.04 Å
V ×1 at 0.9816 0.0228 0.9982; neighbours 1 O at 1.82 Å, 5 F at 1.92–2.05 Å
V ×1 at 0.6734 0.6390 0.8327; neighbours 1 O at 1.85 Å, 5 F at 1.89–2.06 Å
V ×1 at 0.6819 0.6574 0.3259; neighbours 1 O at 1.84 Å, 5 F at 1.94–2.01 Å
O ×1 at 0.6006 0.1997 0.5444; neighbours 2 V at 1.81 Å, 1 Li at 1.92 Å
O ×1 at 0.9124 0.5407 0.2058; neighbours 2 V at 1.81–1.84 Å, 1 Li at 1.94 Å
O ×1 at 0.7132 0.3362 0.9222; neighbours 2 V at 1.82–1.85 Å, 2 Li at 1.97–2.32 Å
F ×1 at 0.7363 0.1612 0.1246; neighbours 2 V at 1.95–2.04 Å, 1 Li at 2.20 Å
F ×1 at 0.4472 0.4555 0.3036; neighbours 1 Li at 1.95 Å, 2 V at 1.99–2.02 Å
F ×1 at 0.2959 0.6827 0.0864; neighbours 1 Li at 1.89 Å, 2 V at 1.99–2.05 Å
F ×1 at 0.0648 0.6542 0.5758; neighbours 2 V at 1.90–1.97 Å
F ×1 at 0.3851 0.0033 0.2445; neighbours 2 V at 1.91–2.00 Å
F ×1 at 0.1039 0.4491 0.7938; neighbours 1 Li at 1.88 Å, 2 V at 2.00–2.06 Å
F ×1 at 0.8388 0.8962 0.3756; neighbours 2 V at 1.94–2.03 Å, 1 Li at 2.13 Å
F ×1 at 0.2021 0.2374 0.0329; neighbours 1 Li at 1.98 Å, 2 V at 2.02 Å
F ×1 at 0.7688 0.8004 0.9627; neighbours 2 Li at 1.91–2.30 Å, 2 V at 2.02–2.06 Å
F ×1 at 0.1352 0.1213 0.6288; neighbours 2 V at 1.92–1.99 Å
F ×1 at 0.6165 0.0018 0.7654; neighbours 2 V at 1.97–2.04 Å, 1 Li at 2.04 Å
F ×1 at 0.9830 0.3284 0.4161; neighbours 1 Li at 1.92 Å, 2 V at 2.00 Å
F ×1 at 0.5417 0.5375 0.7103; neighbours 2 V at 1.89–1.97 Å
F ×1 at 0.4026 0.8240 0.4475; neighbours 2 V at 2.00–2.02 Å, 1 Li at 2.08 Å
F ×1 at 0.2577 0.8744 0.8831; neighbours 2 V at 1.92–2.00 Å, 1 Li at 2.35 Å
Volume 100.7 Å³ per formula unit, formation energy -2618 kJ/mol